## Relaxed crystal structures (computed, machine-learned potential, ±0.05 eV per atom)

Li4Co5TiO12
Space group C2/c (No. 15), 88 atoms in the conventional cell
Cell: a = 4.844 Å, b = 8.385 Å, c = 19.289 Å, β = 94.74 °
Li ×8 at 0.4587 0.5836 0.1213; neighbours 6 O at 2.08–2.15 Å
Li ×8 at 0.4573 0.0844 0.6213; neighbours 6 O at 2.08–2.14 Å
Ti ×4 at 0.5000 0.7511 0.7500; neighbours 6 O at 1.96 Å, 6 Co at 2.80 Å
Co ×8 at 0.7492 0.4150 0.5000; neighbours 6 O at 1.88–1.91 Å
Co ×4 at 0.5000 0.0846 0.7500; neighbours 6 O at 1.91 Å, 3 Ti at 2.80 Å
Co ×4 at 0.5000 0.5822 0.2500; neighbours 6 O at 1.91 Å, 3 Ti at 2.80 Å
Co ×4 at 0.7500 0.2500 0.0000; neighbours 6 O at 1.88–1.90 Å
O ×8 at 0.0952 0.2500 0.0520; neighbours 3 Co at 1.88–1.90 Å, 2 Li at 2.08 Å
O ×8 at 0.6755 0.2512 0.8045; neighbours 2 Co at 1.91 Å, 1 Ti at 1.96 Å, 2 Li at 2.13 Å
O ×8 at 0.1893 0.4225 0.8045; neighbours 2 Co at 1.91 Å, 1 Ti at 1.96 Å, 2 Li at 2.13 Å
O ×8 at 0.6895 0.4202 0.3045; neighbours 2 Co at 1.91 Å, 1 Ti at 1.96 Å, 2 Li at 2.14 Å
O ×8 at 0.3976 0.5807 0.9489; neighbours 3 Co at 1.88–1.90 Å, 2 Li at 2.09 Å
O ×8 at 0.3962 0.0807 0.4489; neighbours 3 Co at 1.88–1.91 Å, 2 Li at 2.10 Å
Volume 195.2 Å³ per formula unit, formation energy -40.56 eV per formula unit

LiAuS4O14
Space group P-1 (No. 2), 20 atoms in the conventional cell
Cell: a = 5.313 Å, b = 6.439 Å, c = 8.310 Å, α = 71.92 °, β = 89.92 °, γ = 77.11 °
Li ×1 at 0.5000 0.0000 0.0000; neighbours 6 O at 2.04–2.18 Å
Au ×1 at 0.5000 0.5000 0.5000; neighbours 4 O at 1.97 Å
S ×2 at 0.0522 0.7451 0.2349; neighbours 4 O at 1.42–1.60 Å
S ×2 at 0.3386 0.3096 0.2389; neighbours 4 O at 1.41–1.64 Å
O ×2 at 0.1388 0.6628 0.4223; neighbours 1 S at 1.52 Å, 1 Au at 1.97 Å
O ×2 at 0.5433 0.4121 0.2920; neighbours 1 S at 1.52 Å, 1 Au at 1.98 Å
O ×2 at 0.7807 0.8346 0.2185; neighbours 1 S at 1.42 Å, 1 Li at 2.18 Å
O ×2 at 0.2160 0.8717 0.1351; neighbours 1 S at 1.42 Å, 1 Li at 2.05 Å
O ×2 at 0.4044 0.2715 0.0835; neighbours 1 S at 1.42 Å, 1 Li at 2.04 Å
O ×2 at 0.0825 0.5195 0.1854; neighbours 2 S at 1.60–1.64 Å
O ×2 at 0.2685 0.1424 0.3745; neighbours 1 S at 1.41 Å
Volume 262.7 Å³ per formula unit, formation energy -26.30 eV per formula unit

YbPrCd2
Space group Fm-3m (No. 225), 16 atoms in the conventional cell
Cell: a = 7.594 Å
Yb ×4 at 0.0000 0.0000 0.5000; neighbours 8 Cd at 3.29 Å, 6 Pr at 3.80 Å
Pr ×4 at 0.0000 0.0000 0.0000; neighbours 8 Cd at 3.29 Å, 6 Yb at 3.80 Å
Cd ×8 at 0.7500 0.2500 0.2500; neighbours 4 Pr at 3.29 Å, 4 Yb at 3.29 Å
Volume 109.5 Å³ per formula unit, formation energy -1.43 eV per formula unit